# Relaxed crystal structure (computed, ±0.03 eV per atom)

AgWNS4
Space group I-4 (No. 82), 14 atoms in the conventional cell
Cell: a = 7.602 Å, c = 5.845 Å
Ag ×2 at 0.5000 0.0000 0.2500
W ×2 at 0.5000 0.0000 0.7500
S ×8 at 0.2937 0.1247 0.9602
N ×2 at 0.0000 0.0000 0.5000
Volume 168.9 Å³ per formula unit, formation energy 4.48 eV per formula unit


# Relaxed crystal structure (±1.2 kcal/mol per atom)

### Dy2Ni3Si5
Space group Ibam (No. 72), 40 atoms in the conventional cell
Cell: a = 9.566 Å, b = 11.058 Å, c = 5.602 Å
Dy ×8 at 0.7356 0.8688 0.0000; neighbours 10 Si at 2.84–3.10 Å, 7 Ni at 2.97–3.33 Å, 4 Dy at 3.85–4.03 Å
Si ×4 at 0.5000 0.0000 0.7500; neighbours 4 Ni at 2.31 Å, 4 Dy at 3.02 Å
Si ×8 at 0.0000 0.7672 0.2500; neighbours 3 Ni at 2.29–2.57 Å, 2 Si at 2.46 Å, 4 Dy at 3.05–3.10 Å
Si ×8 at 0.1528 0.1069 0.5000; neighbours 3 Ni at 2.26–2.34 Å, 2 Si at 2.46 Å, 4 Dy at 2.84–3.01 Å
Ni ×8 at 0.1128 0.6349 0.5000; neighbours 5 Si at 2.26–2.31 Å, 5 Dy at 2.97–3.33 Å
Ni ×4 at 0.0000 0.0000 0.2500; neighbours 6 Si at 2.34–2.57 Å, 2 Ni at 2.80 Å, 4 Dy at 3.23 Å
Volume 148.1 Å³ per formula unit, formation energy -182 kcal/mol